Relaxed crystal structure (computed, ±1.2 kcal/mol per atom)

FeSi7N10
Space group Pc (No. 7), 36 atoms in the conventional cell
Cell: a = 6.639 Å, b = 6.829 Å, c = 9.615 Å, β = 104.52 °
Fe ×2 at 0.9960 0.9265 0.7004; neighbours 4 N at 2.09–2.31 Å
Si ×2 at 0.5428 0.9815 0.8233; neighbours 4 N at 1.69–1.83 Å, 1 Si at 2.55 Å
Si ×2 at 0.3483 0.0213 0.0192; neighbours 4 N at 1.68–1.78 Å, 1 Si at 2.55 Å
Si ×2 at 0.1092 0.4003 0.0730; neighbours 4 N at 1.71–1.74 Å
Si ×2 at 0.6603 0.3623 0.9909; neighbours 4 N at 1.69–1.73 Å
Si ×2 at 0.8450 0.6168 0.8078; neighbours 4 N at 1.70–1.78 Å
Si ×2 at 0.2982 0.6201 0.8813; neighbours 4 N at 1.70–1.73 Å
Si ×2 at 0.4844 0.3672 0.6851; neighbours 4 N at 1.71 Å
N ×2 at 0.7525 0.8494 0.8094; neighbours 2 Si at 1.69 Å, 1 Fe at 2.20 Å
N ×2 at 0.5548 0.1355 0.9697; neighbours 3 Si at 1.69–1.74 Å
N ×2 at 0.3122 0.8714 0.8632; neighbours 3 Si at 1.73–1.83 Å, 1 Fe at 2.31 Å
N ×2 at 0.1492 0.1574 0.0446; neighbours 2 Si at 1.68–1.71 Å, 1 Fe at 2.09 Å
N ×2 at 0.2893 0.5072 0.7218; neighbours 3 Si at 1.70–1.74 Å
N ×2 at 0.4445 0.1205 0.6703; neighbours 3 Si at 1.71–1.74 Å
N ×2 at 0.8817 0.3834 0.1307; neighbours 3 Si at 1.73–1.78 Å, 1 Fe at 2.29 Å
N ×2 at 0.0762 0.5692 0.9344; neighbours 3 Si at 1.71–1.73 Å
N ×2 at 0.6991 0.4153 0.8235; neighbours 3 Si at 1.71–1.73 Å
N ×2 at 0.4985 0.5432 0.0205; neighbours 3 Si at 1.71 Å
Volume 211.0 Å³ per formula unit, formation energy -401 kcal/mol